GSCl6O in P2_1/c (No. 14): G = Ti, Zr and Hf (computed, from a machine-learned potential, ±0.03 eV/atom)

- TiSCl6O: a 6.414 Å, b 21.009 Å, c 7.005 Å, β 114.6 °, volume per formula unit 214.5 Å³, formation energy from the elements -1.263 eV/atom
- ZrSCl6O: a 6.590 Å, b 21.499 Å, c 7.118 Å, β 114.7 °, volume per formula unit 229.0 Å³, formation energy from the elements -1.449 eV/atom
- HfSCl6O: a 6.589 Å, b 21.443 Å, c 7.106 Å, β 114.9 °, volume per formula unit 227.7 Å³, formation energy from the elements -1.469 eV/atom